Mixtures of solids and their lowest-energy products at 0 K (computed)

NaF + SmF3 = NaSmF4   -0.14 ± 0.04 eV
EuBr3 + PBr3: no products of lower energy found
EuBr2 + Os: no products of lower energy found

---

NdCl3 + GaCl3: no products of lower energy found

AlCl3 + NdCl3: no products of lower energy found

K2S + 2 Zr = 2 K + Zr2S
Formation energies (eV): K2S -3.76; Zr 0.00; K 0.00; Zr2S -3.82.
ΔE = 2×(0.00) + 1×(-3.82) − 1×(-3.76) − 2×(0.00) = -0.06 ± 0.17 eV

---

RhCl3 + BeCl2: no products of lower energy found
GeCl4 + 2 Pb = Ge + 2 PbCl2   −1.76 ± 0.14 eV

---

LuN + Nd: no products of lower energy found
NiS + EuS: no products of lower energy found
2 P2Se5 + 5 Os = 4 Se + 2 OsP2 + 3 OsSe2   -525 ± 70 kJ/mol